# Relaxed crystal structures (computed, ±0.03 eV per atom)

Cu3Sn4O12
Space group Immm (No. 71), 38 atoms in the conventional cell
Cell: a = 7.405 Å, b = 7.609 Å, c = 7.634 Å
Cu ×2 at 0.5000 0.0000 0.0000
Cu ×2 at 0.5000 0.0000 0.5000
Cu ×2 at 0.5000 0.5000 0.0000
Sn ×8 at 0.2500 0.2500 0.2500
O ×8 at 0.0000 0.3182 0.8225
O ×8 at 0.3220 0.1691 0.0000
O ×8 at 0.6744 0.5000 0.8292
Volume 215.1 Å³ per formula unit, formation energy -27.48 eV per formula unit

CuSnO12
Space group P1 (No. 1), 28 atoms in the conventional cell
Cell: a = 6.178 Å, b = 8.569 Å, c = 9.541 Å, α = 90.37 °, β = 97.83 °, γ = 90.18 °
Cu ×1 at 0.8951 0.9738 0.9990
Cu ×1 at 0.3974 0.5244 0.4980
Sn ×1 at 0.4746 0.0640 0.9670
Sn ×1 at 0.9757 0.4344 0.4635
O ×1 at 0.6826 0.3526 0.3952
O ×1 at 0.6817 0.4412 0.5430
O ×1 at 0.1804 0.0565 0.0460
O ×1 at 0.1350 0.6200 0.4263
O ×1 at 0.7415 0.1555 0.0550
O ×1 at 0.1828 0.1466 0.9002
O ×1 at 0.2414 0.3422 0.5499
O ×1 at 0.6315 0.8791 0.9253
O ×1 at 0.0149 0.8897 0.6451
O ×1 at 0.9304 0.9421 0.3133
O ×1 at 0.5898 0.0820 0.5907
O ×1 at 0.2108 0.8778 0.6696
O ×1 at 0.5337 0.4491 0.8677
O ×1 at 0.5558 0.7397 0.4542
O ×1 at 0.0403 0.0496 0.3656
O ×1 at 0.7082 0.6248 0.1694
O ×1 at 0.4510 0.8388 0.3857
O ×1 at 0.1187 0.3495 0.1942
O ×1 at 0.6159 0.1551 0.7000
O ×1 at 0.9438 0.6612 0.8792
O ×1 at 0.4219 0.5541 0.8148
O ×1 at 0.5118 0.6137 0.1465
O ×1 at 0.0830 0.4227 0.0862
O ×1 at 0.0504 0.7596 0.9495
Volume 250.2 Å³ per formula unit, formation energy -2.02 eV per formula unit

CuSnO6
Space group P4_2/nnm (No. 134), 32 atoms in the conventional cell, origin choice 2
Cell: a = 8.568 Å, c = 6.312 Å
Cu ×4 at 0.0000 0.0000 0.5000
Sn ×4 at 0.5000 0.5000 0.0000
O ×16 at 0.0042 0.2482 0.6454
O ×8 at 0.9218 0.0782 0.2539
Volume 115.8 Å³ per formula unit, formation energy -3.14 eV per formula unit

---

# Relaxed crystal structures (±0.03 eV/atom)

SrCu3Sn4O12
Space group Im-3 (No. 204), 40 atoms in the conventional cell
Cell: a = 7.649 Å
Sr ×2; neighbours 12 O at 2.71 Å
Cu ×6; neighbours 4 O at 1.97 Å
Sn ×8; neighbours 6 O at 2.05 Å
O ×24; neighbours 1 Cu at 1.97 Å, 2 Sn at 2.05 Å, 1 Sr at 2.71 Å
Volume 223.7 Å³ per formula unit, formation energy -1.800 eV/atom
Same arrangement of atoms: Cu3LaMn4O12, CaPd3V4O12, Cu3CeMn4O12, CaCu3Bi4O12

---

Sr2Cu2YSnO7
Space group Cm (No. 8), 52 atoms in the conventional cell
Cell: a = 7.615 Å, b = 23.815 Å, c = 5.373 Å, β = 134.68 °
Sr ×4; neighbours 9 O at 2.65–2.89 Å
Sr ×4; neighbours 9 O at 2.59–3.02 Å
Y ×4; neighbours 8 O at 2.37–2.41 Å
Cu ×4; neighbours 4 O at 1.90 Å
Cu ×4; neighbours 5 O at 1.93–2.16 Å
Sn ×2; neighbours 4 O at 2.11–2.15 Å
Sn ×2; neighbours 4 O at 1.95–2.00 Å
O ×2; neighbours 2 Sn at 1.99–2.11 Å, 2 Sr at 2.67 Å
O ×2; neighbours 2 Sn at 2.00–2.15 Å, 2 Sr at 2.65 Å
O ×4; neighbours 2 Cu at 1.90–1.93 Å, 2 Y at 2.38–2.41 Å, 2 Sr at 2.73–2.77 Å
O ×4; neighbours 2 Cu at 1.91–1.94 Å, 2 Y at 2.38 Å, 2 Sr at 2.69–2.79 Å
O ×4; neighbours 2 Cu at 1.90–1.93 Å, 2 Y at 2.37–2.40 Å, 2 Sr at 2.75 Å
O ×4; neighbours 2 Cu at 1.90–1.93 Å, 2 Y at 2.39 Å, 2 Sr at 2.75 Å
O ×4; neighbours 1 Sn at 2.14 Å, 1 Cu at 2.16 Å, 4 Sr at 2.65–2.82 Å
O ×4; neighbours 1 Sn at 1.95 Å, 4 Sr at 2.59–3.02 Å
Volume 173.2 Å³ per formula unit, formation energy -2.312 eV/atom

---

Cu3YSn4O12
Space group Immm (No. 71), 40 atoms in the conventional cell
Cell: a = 7.585 Å, b = 7.623 Å, c = 7.745 Å
Y ×2; neighbours 12 O at 2.52–2.68 Å
Cu ×2; neighbours 4 O at 1.99 Å
Cu ×2; neighbours 4 O at 1.97 Å
Cu ×2; neighbours 4 O at 2.14 Å
Sn ×8; neighbours 6 O at 2.01–2.06 Å
O ×8; neighbours 2 Sn at 2.01 Å, 1 Cu at 2.14 Å, 1 Y at 2.52 Å
O ×8; neighbours 1 Cu at 1.97 Å, 2 Sn at 2.05 Å, 1 Y at 2.63 Å
O ×8; neighbours 1 Cu at 1.99 Å, 2 Sn at 2.06 Å, 1 Y at 2.68 Å
Volume 223.9 Å³ per formula unit, formation energy -1.831 eV/atom

---

ZnCu2Sn2O8
Space group P2_1/c (No. 14), 52 atoms in the conventional cell
Cell: a = 6.148 Å, b = 8.607 Å, c = 11.895 Å, β = 91.65 °
Zn ×4; neighbours 5 O at 2.00–2.10 Å
Cu ×4; neighbours 4 O at 1.79–1.87 Å
Cu ×4; neighbours 5 O at 1.82–2.32 Å
Sn ×4; neighbours 5 O at 1.94–2.47 Å
Sn ×4; neighbours 5 O at 1.94–2.22 Å
O ×4; neighbours 1 Cu at 1.83 Å, 1 Sn at 1.94 Å, 1 Zn at 2.07 Å
O ×4; neighbours 2 Cu at 1.82–2.32 Å, 1 Sn at 1.94 Å
O ×4; neighbours 1 Sn at 1.94 Å, 2 Zn at 2.00–2.02 Å
O ×4; neighbours 1 Cu at 1.82 Å, 1 Sn at 1.97 Å, 1 Zn at 2.09 Å
O ×4; neighbours 1 Cu at 1.79 Å, 1 Sn at 2.02 Å
O ×4; neighbours 2 Cu at 1.84–1.94 Å, 2 Sn at 2.05–2.47 Å
O ×4; neighbours 1 Cu at 1.87 Å, 2 Sn at 2.01–2.22 Å
O ×4; neighbours 1 Cu at 1.82 Å, 1 Sn at 1.99 Å, 1 Zn at 2.10 Å
Volume 157.3 Å³ per formula unit, formation energy -1.157 eV/atom

---

Sr16Cu8O23
Space group P-1 (No. 2), 47 atoms in the conventional cell
Cell: a = 6.828 Å, b = 10.075 Å, c = 11.164 Å, α = 106.33 °, β = 97.98 °, γ = 106.12 °
Sr ×2; neighbours 7 O at 2.50–2.74 Å
Sr ×2; neighbours 7 O at 2.52–2.74 Å
Sr ×2; neighbours 6 O at 2.45–2.59 Å
Sr ×2; neighbours 7 O at 2.47–2.73 Å
Sr ×2; neighbours 7 O at 2.46–2.64 Å
Sr ×2; neighbours 7 O at 2.49–2.64 Å
Sr ×2; neighbours 6 O at 2.51–2.59 Å
Sr ×2; neighbours 7 O at 2.50–2.74 Å
Cu ×2; neighbours 3 O at 1.89–2.16 Å
Cu ×2; neighbours 4 O at 1.95 Å
Cu ×2; neighbours 4 O at 1.90–1.98 Å
Cu ×2; neighbours 4 O at 1.95–1.96 Å
O ×2; neighbours 1 Cu at 1.89 Å, 5 Sr at 2.51–2.74 Å
O ×2; neighbours 1 Cu at 1.89 Å, 5 Sr at 2.55–2.74 Å
O ×2; neighbours 2 Cu at 1.90–2.16 Å, 4 Sr at 2.51–2.54 Å
O ×1; neighbours 2 Cu at 1.95 Å, 4 Sr at 2.54 Å
O ×2; neighbours 1 Cu at 1.96 Å, 5 Sr at 2.45–2.64 Å
O ×2; neighbours 1 Cu at 1.96 Å, 5 Sr at 2.50–2.64 Å
O ×2; neighbours 1 Cu at 1.98 Å, 5 Sr at 2.46–2.66 Å
O ×2; neighbours 1 Cu at 1.98 Å, 5 Sr at 2.47–2.64 Å
O ×2; neighbours 2 Cu at 1.95 Å, 4 Sr at 2.53 Å
O ×2; neighbours 2 Cu at 1.95 Å, 4 Sr at 2.53–2.59 Å
O ×2; neighbours 1 Cu at 1.96 Å, 5 Sr at 2.50–2.64 Å
O ×2; neighbours 1 Cu at 1.96 Å, 5 Sr at 2.49–2.64 Å
Volume 688.2 Å³ per formula unit, formation energy -2.378 eV/atom

---

Sr2CuO3
Space group Immm (No. 71), 12 atoms in the conventional cell
Cell: a = 3.481 Å, b = 3.903 Å, c = 12.633 Å
Sr ×4; neighbours 7 O at 2.50–2.62 Å
Cu ×2; neighbours 4 O at 1.95 Å
O ×2; neighbours 2 Cu at 1.95 Å, 4 Sr at 2.55 Å
O ×4; neighbours 1 Cu at 1.95 Å, 5 Sr at 2.50–2.62 Å
Volume 85.8 Å³ per formula unit, formation energy -2.381 eV/atom

---

Sr4Cu2O7
Space group P2_1/c (No. 14), 26 atoms in the conventional cell
Cell: a = 6.692 Å, b = 5.437 Å, c = 10.704 Å, β = 113.70 °
Sr ×4; neighbours 8 O at 2.45–2.75 Å
Sr ×4; neighbours 8 O at 2.47–2.76 Å
Cu ×4; neighbours 5 O at 1.78–2.21 Å
O ×4; neighbours 1 Cu at 1.90 Å, 5 Sr at 2.47–2.76 Å
O ×4; neighbours 1 Cu at 1.90 Å, 5 Sr at 2.47–2.75 Å
O ×4; neighbours 2 Cu at 1.78–2.21 Å, 4 Sr at 2.45–2.69 Å
O ×2; neighbours 2 Cu at 1.86 Å, 4 Sr at 2.57–2.60 Å
Volume 178.3 Å³ per formula unit, formation energy -2.232 eV/atom

---

Sr2Cu2O3
Space group Fmmm (No. 69), 28 atoms in the conventional cell
Cell: a = 4.100 Å, b = 11.455 Å, c = 14.616 Å
Sr ×8; neighbours 4 O at 2.44–2.58 Å
Cu ×8; neighbours 4 O at 1.93–2.05 Å
O ×8; neighbours 3 Cu at 1.93–2.05 Å, 2 Sr at 2.44 Å
O ×4; neighbours 2 Cu at 1.94 Å, 4 Sr at 2.58 Å
Volume 171.6 Å³ per formula unit, formation energy -1.393 eV/atom